## Relaxed crystal structures (computed, machine-learned potential, ±1.5 kcal/mol per atom)

AlTi4N3
Space group P6_3/mmc (No. 194), 16 atoms in the conventional cell
Cell: a = 2.979 Å, c = 23.321 Å
Ti ×4 at 0.3333 0.6667 0.4462; neighbours 6 N at 2.10–2.13 Å
Ti ×4 at 0.0000 0.0000 0.6546; neighbours 3 N at 2.07 Å
Al ×2 at 0.6667 0.3333 0.7500; neighbours 6 Al at 2.98 Å
N ×4 at 0.6667 0.3333 0.1051; neighbours 6 Ti at 2.07–2.10 Å
N ×2 at 0.0000 0.0000 0.5000; neighbours 6 Ti at 2.13 Å
Volume 89.6 Å³ per formula unit, formation energy -280 kcal/mol

U2IrC2
Space group I4/mmm (No. 139), 10 atoms in the conventional cell
Cell: a = 3.467 Å, c = 12.436 Å
U ×4 at 0.0000 0.0000 0.3539; neighbours 5 C at 2.29–2.47 Å, 4 Ir at 3.05 Å, 9 U at 3.47–3.63 Å
Ir ×2 at 0.0000 0.0000 0.0000; neighbours 2 C at 2.11 Å, 8 U at 3.05 Å, 4 Ir at 3.47 Å
C ×4 at 0.5000 0.5000 0.3306; neighbours 1 Ir at 2.11 Å, 5 U at 2.29–2.47 Å
Volume 74.7 Å³ per formula unit, formation energy -59 kcal/mol

Fe4O5F3
Space group Cm (No. 8), 48 atoms in the conventional cell
Cell: a = 18.667 Å, b = 5.878 Å, c = 4.652 Å, β = 95.26 °
Fe ×2 at 0.1164 0.0000 0.5345; neighbours 5 O at 1.91–1.99 Å, 1 F at 2.42 Å
Fe ×2 at 0.3771 0.0000 0.4910; neighbours 4 O at 1.84 Å, 2 F at 2.09–2.15 Å
Fe ×2 at 0.3673 0.5000 0.5321; neighbours 5 O at 1.91–1.99 Å, 1 F at 2.31 Å
Fe ×2 at 0.1261 0.5000 0.4957; neighbours 4 O at 1.84 Å, 2 F at 2.08–2.12 Å
Fe ×4 at 0.2530 0.7431 0.9875; neighbours 3 O at 1.89–1.93 Å, 3 F at 1.97–2.02 Å
Fe ×4 at 0.0024 0.2427 0.9902; neighbours 3 O at 1.88–1.93 Å, 3 F at 1.98–2.03 Å
O ×2 at 0.0464 0.0000 0.8099; neighbours 3 Fe at 1.88–1.91 Å
O ×2 at 0.2995 0.5000 0.8143; neighbours 3 Fe at 1.89–1.91 Å
O ×4 at 0.1725 0.7379 0.6962; neighbours 3 Fe at 1.85–1.97 Å
O ×4 at 0.4231 0.2352 0.6950; neighbours 3 Fe at 1.84–1.98 Å
O ×4 at 0.3273 0.2354 0.3042; neighbours 3 Fe at 1.84–1.99 Å
O ×4 at 0.0767 0.2640 0.3062; neighbours 3 Fe at 1.84–1.99 Å
F ×2 at 0.0489 0.5000 0.8037; neighbours 3 Fe at 1.98–2.12 Å
F ×2 at 0.2963 0.0000 0.7916; neighbours 3 Fe at 1.97–2.15 Å
F ×2 at 0.4536 0.0000 0.1894; neighbours 3 Fe at 2.03–2.09 Å
F ×2 at 0.2050 0.5000 0.2062; neighbours 3 Fe at 2.01–2.08 Å
F ×2 at 0.4513 0.5000 0.1985; neighbours 3 Fe at 2.01–2.31 Å
F ×2 at 0.2019 0.0000 0.1741; neighbours 3 Fe at 2.02–2.42 Å
Volume 127.1 Å³ per formula unit, formation energy -514 kcal/mol

ScH5P2O9
Space group P2_1/c (No. 14), 68 atoms in the conventional cell
Cell: a = 5.319 Å, b = 8.534 Å, c = 14.736 Å, β = 97.41 °
Sc ×4 at 0.2719 0.5229 0.6482; neighbours 6 O at 2.01–2.15 Å
P ×4 at 0.2687 0.8241 0.9470; neighbours 4 O at 1.51–1.59 Å
P ×4 at 0.2012 0.2365 0.8054; neighbours 4 O at 1.50–1.57 Å
H ×4 at 0.0716 0.4670 0.1010; neighbours 1 O at 0.99 Å
H ×4 at 0.7409 0.7021 0.5457; neighbours 1 O at 0.97 Å
H ×4 at 0.3127 0.4929 0.1784; neighbours 1 O at 1.00 Å
H ×4 at 0.1733 0.6703 0.8308; neighbours 1 O at 1.00 Å
H ×4 at 0.2517 0.8744 0.5913; neighbours 1 O at 1.02 Å
O ×4 at 0.0756 0.6886 0.7210; neighbours 1 P at 1.53 Å, 1 Sc at 2.13 Å
O ×4 at 0.7625 0.7855 0.5909; neighbours 1 H at 0.97 Å, 1 P at 1.57 Å
O ×4 at 0.2436 0.9878 0.6133; neighbours 3 H at 0.99–1.02 Å
O ×4 at 0.5348 0.8687 0.9291; neighbours 1 P at 1.52 Å, 1 Sc at 2.09 Å
O ×4 at 0.1922 0.6611 0.8989; neighbours 1 H at 1.00 Å, 1 P at 1.59 Å
O ×4 at 0.6209 0.6035 0.7140; neighbours 1 P at 1.53 Å, 1 Sc at 2.10 Å
O ×4 at 0.0746 0.9454 0.9115; neighbours 1 P at 1.51 Å, 1 Sc at 2.05 Å
O ×4 at 0.2661 0.3842 0.7578; neighbours 1 P at 1.50 Å, 1 Sc at 2.01 Å
O ×4 at 0.2611 0.7075 0.5488; neighbours 1 P at 1.53 Å, 1 Sc at 2.15 Å
Volume 165.8 Å³ per formula unit, formation energy -845 kcal/mol

CsCdP3O9
Space group Pnma (No. 62), 56 atoms in the conventional cell
Cell: a = 9.470 Å, b = 7.500 Å, c = 12.607 Å
Cs ×4 at 0.3850 0.2500 0.4167; neighbours 13 O at 3.08–3.77 Å
Cd ×4 at 0.0152 0.2500 0.7807; neighbours 6 O at 2.23–2.29 Å
P ×4 at 0.6996 0.7500 0.0403; neighbours 4 O at 1.47–1.61 Å
P ×8 at 0.2532 0.4480 0.1496; neighbours 4 O at 1.48–1.61 Å
O ×4 at 0.8526 0.7500 0.0668; neighbours 1 P at 1.49 Å, 1 Cd at 2.29 Å, 3 Cs at 3.12–3.77 Å
O ×4 at 0.5911 0.7500 0.1233; neighbours 1 P at 1.47 Å, 1 Cd at 2.23 Å
O ×8 at 0.3570 0.5128 0.2281; neighbours 1 P at 1.48 Å, 1 Cd at 2.25 Å, 1 Cs at 3.10 Å
O ×8 at 0.1215 0.5500 0.1303; neighbours 1 P at 1.48 Å, 1 Cd at 2.28 Å, 2 Cs at 3.08–3.23 Å
O ×4 at 0.2056 0.2500 0.1830; neighbours 2 P at 1.61 Å, 2 Cs at 3.29–3.40 Å
O ×8 at 0.8314 0.4145 0.4612; neighbours 2 P at 1.60 Å, 1 Cs at 3.59 Å
Volume 223.8 Å³ per formula unit, formation energy -778 kcal/mol

SmH6B9O18
Space group P2_1/c (No. 14), 136 atoms in the conventional cell
Cell: a = 7.669 Å, b = 16.500 Å, c = 12.434 Å, β = 128.02 °
Sm ×4 at 0.8809 0.2885 0.6385; neighbours 9 O at 2.32–2.58 Å
B ×4 at 0.1672 0.3966 0.5407; neighbours 4 O at 1.42–1.55 Å
B ×4 at 0.4752 0.2916 0.6391; neighbours 4 O at 1.40–1.54 Å
B ×4 at 0.9359 0.4623 0.6063; neighbours 4 O at 1.44–1.53 Å
B ×4 at 0.1608 0.1801 0.5171; neighbours 4 O at 1.44–1.50 Å
B ×4 at 0.4161 0.1911 0.7758; neighbours 4 O at 1.43–1.49 Å
B ×4 at 0.2498 0.0623 0.6625; neighbours 3 O at 1.36 Å
B ×4 at 0.7782 0.2388 0.3773; neighbours 3 O at 1.35–1.37 Å
B ×4 at 0.3036 0.2530 0.9069; neighbours 3 O at 1.35–1.37 Å
B ×4 at 0.0702 0.5966 0.7127; neighbours 3 O at 1.35–1.40 Å
H ×4 at 0.0896 0.9563 0.5955; neighbours 1 O at 0.98 Å
H ×4 at 0.7730 0.4503 0.6909; neighbours 1 O at 0.98 Å
H ×4 at 0.3529 0.5072 0.5889; neighbours 1 O at 0.97 Å
H ×4 at 0.7241 0.1115 0.5819; neighbours 1 O at 0.98 Å
H ×4 at 0.3779 0.4444 0.8763; neighbours 1 O at 0.97 Å
H ×4 at 0.4850 0.3996 0.8235; neighbours 1 O at 0.97 Å
O ×4 at 0.0941 0.5149 0.7188; neighbours 2 B at 1.36–1.45 Å
O ×4 at 0.2117 0.9840 0.6780; neighbours 1 H at 0.98 Å, 1 B at 1.36 Å
O ×4 at 0.3780 0.3624 0.6417; neighbours 2 B at 1.40–1.42 Å
O ×4 at 0.7125 0.2901 0.7560; neighbours 2 B at 1.35–1.47 Å, 1 Sm at 2.48 Å
O ×4 at 0.6409 0.2841 0.3885; neighbours 2 B at 1.37–1.46 Å, 1 Sm at 2.45 Å
O ×4 at 0.7870 0.4236 0.6260; neighbours 1 H at 0.98 Å, 1 B at 1.45 Å, 1 Sm at 2.32 Å
O ×4 at 0.4780 0.2813 0.5238; neighbours 2 B at 1.35–1.46 Å, 1 Sm at 2.48 Å
O ×4 at 0.2041 0.4865 0.5238; neighbours 1 H at 0.97 Å, 2 B at 1.53–1.55 Å
O ×4 at 0.1579 0.3048 0.9004; neighbours 2 B at 1.37–1.46 Å, 1 Sm at 2.58 Å
O ×4 at 0.2594 0.2374 0.7845; neighbours 2 B at 1.36–1.48 Å, 1 Sm at 2.44 Å
O ×4 at 0.3916 0.1054 0.7793; neighbours 2 B at 1.36–1.43 Å
O ×4 at 0.9741 0.2211 0.4998; neighbours 2 B at 1.36–1.47 Å, 1 Sm at 2.50 Å
O ×4 at 0.0514 0.3606 0.4050; neighbours 2 B at 1.35–1.46 Å
O ×4 at 0.1485 0.0946 0.5356; neighbours 2 B at 1.37–1.44 Å
O ×4 at 0.3695 0.2141 0.6441; neighbours 3 B at 1.49–1.54 Å
O ×4 at 0.0318 0.3946 0.5865; neighbours 2 B at 1.44–1.46 Å, 1 Sm at 2.40 Å
O ×4 at 0.8257 0.1416 0.6672; neighbours 1 H at 0.98 Å, 1 B at 1.40 Å, 1 Sm at 2.52 Å
O ×4 at 0.5079 0.4131 0.9076; neighbours 2 H at 0.97 Å
Volume 309.9 Å³ per formula unit, formation energy -1893 kcal/mol

ZnNiF6
Space group R-3 (No. 148), 24 atoms in the conventional cell
Cell: a = 4.798 Å, c = 13.087 Å
Zn ×3 at 0.0000 0.0000 0.5000; neighbours 6 F at 2.02 Å
Ni ×3 at 0.6667 0.3333 0.3333; neighbours 6 F at 1.77 Å
F ×18 at 0.6756 0.6384 0.4116; neighbours 1 Ni at 1.77 Å, 1 Zn at 2.02 Å
Volume 87.0 Å³ per formula unit, formation energy -346 kcal/mol

LiW3O9F
Space group Cc (No. 9), 56 atoms in the conventional cell
Cell: a = 7.428 Å, b = 12.626 Å, c = 8.351 Å, β = 115.23 °
Li ×4 at 0.4383 0.6265 0.5089; neighbours 1 F at 1.85 Å, 3 O at 1.97–2.10 Å
W ×4 at 0.3686 0.1278 0.5162; neighbours 6 O at 1.74–2.12 Å
W ×4 at 0.6337 0.1257 0.0352; neighbours 6 O at 1.72–2.19 Å
W ×4 at 0.6198 0.6201 0.0062; neighbours 5 O at 1.76–2.08 Å, 1 F at 2.00 Å
O ×4 at 0.6544 0.2706 0.0008; neighbours 2 W at 1.87–2.00 Å, 1 Li at 2.09 Å
O ×4 at 0.1507 0.9769 0.9905; neighbours 2 W at 1.83–2.03 Å, 1 Li at 2.10 Å
O ×4 at 0.8393 0.9142 0.4920; neighbours 2 W at 1.78–2.08 Å
O ×4 at 0.3438 0.8383 0.4956; neighbours 2 W at 1.78–2.08 Å
O ×4 at 0.4713 0.1282 0.7460; neighbours 2 W at 1.74–2.19 Å
O ×4 at 0.2049 0.1269 0.2378; neighbours 2 W at 1.76–2.12 Å
O ×4 at 0.5087 0.2338 0.4771; neighbours 2 W at 1.81–1.99 Å
O ×4 at 0.5106 0.0161 0.4888; neighbours 2 W at 1.83–1.97 Å
O ×4 at 0.7332 0.1217 0.2631; neighbours 1 W at 1.72 Å, 1 Li at 1.97 Å
F ×4 at 0.4718 0.6224 0.7417; neighbours 1 Li at 1.85 Å, 1 W at 2.00 Å
Volume 177.1 Å³ per formula unit, formation energy -749 kcal/mol

## Crystal structures of Mg6TiAl (±7 meV/atom)

a) Amm2, 164.1 Å³ per formula unit, relative energy 0 meV/atom
   Mg: 8 Mg at 3.01–3.08 Å, 2 Al at 3.11–3.17 Å, 2 Ti at 3.12–3.16 Å
   Mg: 8 Mg at 2.94–3.20 Å, 2 Ti at 3.04 Å, 2 Al at 3.06 Å
   Mg: 10 Mg at 3.02–3.18 Å, 2 Al at 3.02 Å
   Mg: 2 Ti at 3.00 Å, 10 Mg at 3.02–3.20 Å
   Ti: 10 Mg at 3.00–3.16 Å, 2 Al at 3.02 Å
   Al: 2 Ti at 3.02 Å, 10 Mg at 3.02–3.17 Å
b) Amm2, 165.1 Å³ per formula unit, relative energy 0 meV/atom
   Mg: 1 Al at 2.98 Å, 8 Mg at 3.03–3.20 Å, 2 Ti at 3.03 Å
   Mg: 10 Mg at 3.01–3.15 Å, 2 Al at 3.13 Å
   Mg: 8 Mg at 3.03–3.17 Å, 2 Ti at 3.05–3.21 Å, 2 Al at 3.07 Å
   Mg: 10 Mg at 3.01–3.16 Å, 2 Ti at 3.13 Å
   Ti: 2 Al at 2.89 Å, 10 Mg at 3.03–3.21 Å
   Al: 2 Ti at 2.89 Å, 8 Mg at 2.98–3.13 Å

## Crystal structures of Mg6AlTiO8 (±2 kcal/mol)

A) Amm2, 154.5 Å³ per formula unit, relative energy 0.0 kcal/mol; a = 8.404 Å, b = 6.227 Å, c = 5.904 Å
   Mg: 6 O at 2.04–2.16 Å
   Ti: 6 O at 2.05–2.42 Å
   Al: 4 O at 1.78–2.17 Å
   O: 2 to 6 Mg at 2.04–2.16 Å, 0 to 1 Al at 1.78–2.17 Å, 0 to 2 Ti at 2.05–2.42 Å

B) P4/mmm, 151.4 Å³ per formula unit, relative energy 4.7 kcal/mol; a = 4.247 Å, c = 8.391 Å
   Mg: 6 O at 2.07–2.14 Å
   Ti: 6 O at 2.12–2.37 Å
   Al: 6 O at 1.83–2.12 Å
   O: 0 to 2 Al at 1.83–2.12 Å, 4 to 6 Mg at 2.07–2.14 Å, 0 to 2 Ti at 2.12–2.37 Å

## Crystal structures of TiAl3 (±7 meV/atom)

1) I4/mmm, 63.0 Å³ per formula unit, energy above the lowest 0 meV/atom; a = 3.832 Å, c = 8.575 Å
   Ti (0.500, 0.500, 0.500): 12 Al at 2.71–2.88 Å, 4 Ti at 3.83 Å
   Al (0.500, 0.500, 0.000): 4 Ti at 2.71 Å, 8 Al at 2.88 Å
   Al (0.000, 0.500, 0.250): 8 Al at 2.71–2.88 Å, 4 Ti at 2.88 Å

2) Pmm2, 64.4 Å³ per formula unit, energy above the lowest 162 meV/atom; a = 2.801 Å, b = 4.675 Å, c = 4.917 Å
   Ti (0.500, 0.000, 0.162): 2 Ti at 2.80 Å, 10 Al at 2.82–2.85 Å
   Al (0.000, 0.000, 0.664): 8 Al at 2.80–2.86 Å, 4 Ti at 2.82–2.84 Å
   Al (0.000, 0.500, 0.335): 8 Al at 2.80–2.85 Å, 4 Ti at 2.85 Å
   Al (0.500, 0.500, 0.840): 10 Al at 2.80–2.86 Å, 2 Ti at 2.82 Å

3) Pm-3m, 62.2 Å³ per formula unit, energy above the lowest 32 meV/atom; a = 3.963 Å
   Ti (0.500, 0.500, 0.500): 12 Al at 2.80 Å, 6 Ti at 3.96 Å
   Al (0.000, 0.000, 0.500): 4 Ti at 2.80 Å, 8 Al at 2.80 Å